Crystal structures (calculated, machine-learned potential, ±0.03 eV/atom)

### MgCr4O8
Space group R-3m (No. 166), 39 atoms in the conventional cell
Cell: a = 5.748 Å, c = 14.586 Å
Mg ×3 at 0.6667 0.3333 0.8333; neighbours 6 O at 2.13 Å
Cr ×9 at 0.8333 0.6667 0.6667; neighbours 6 O at 1.91–1.93 Å
Cr ×3 at 0.3333 0.6667 0.6667; neighbours 6 O at 2.00 Å
O ×18 at 0.8279 0.6558 0.9290; neighbours 3 Cr at 1.93–2.00 Å, 1 Mg at 2.13 Å
O ×6 at 0.3333 0.6667 0.9355; neighbours 3 Cr at 1.91 Å
Volume 139.1 Å³ per formula unit, formation energy -2.211 eV/atom
Same arrangement of atoms: ZnFe4O8, ZnMn4S8, MgFe4O8, ZnCo4O8

### KMoWP3O12
Space group P2_12_12 (No. 18), 72 atoms in the conventional cell
Cell: a = 9.176 Å, b = 12.406 Å, c = 8.831 Å
K ×4 at 0.0959 0.2517 0.8392; neighbours 9 O at 2.69–3.47 Å
Mo ×4 at 0.2217 0.0945 0.2422; neighbours 6 O at 2.04–2.08 Å
P ×2 at 0.0000 0.0000 0.9603; neighbours 4 O at 1.51–1.54 Å
P ×2 at 0.5000 0.0000 0.0267; neighbours 4 O at 1.52–1.53 Å
P ×4 at 0.8806 0.1337 0.3966; neighbours 4 O at 1.49–1.61 Å
P ×4 at 0.6172 0.8712 0.5925; neighbours 4 O at 1.49–1.60 Å
W ×4 at 0.2772 0.8949 0.7494; neighbours 6 O at 1.75–2.07 Å
O ×4 at 0.4143 0.0805 0.1208; neighbours 1 P at 1.52 Å, 1 Mo at 2.07 Å, 1 K at 2.69 Å
O ×4 at 0.0923 0.9278 0.8560; neighbours 1 P at 1.54 Å, 1 W at 1.98 Å, 1 K at 2.82 Å
O ×4 at 0.0939 0.0772 0.0505; neighbours 1 P at 1.51 Å, 1 Mo at 2.07 Å, 1 K at 2.86 Å
O ×4 at 0.3958 0.9316 0.9305; neighbours 1 P at 1.53 Å, 1 W at 1.99 Å, 1 K at 3.02 Å
O ×4 at 0.2276 0.2570 0.2076; neighbours 1 W at 1.75 Å, 1 Mo at 2.04 Å, 2 K at 3.41–3.47 Å
O ×4 at 0.0415 0.1209 0.3771; neighbours 1 P at 1.49 Å, 1 Mo at 2.06 Å
O ×4 at 0.4552 0.8824 0.6199; neighbours 1 P at 1.51 Å, 1 W at 2.00 Å
O ×4 at 0.2151 0.9302 0.2900; neighbours 1 P at 1.51 Å, 1 Mo at 2.08 Å, 1 K at 3.04 Å
O ×4 at 0.2903 0.0566 0.6932; neighbours 1 P at 1.52 Å, 1 W at 2.07 Å, 1 K at 3.27 Å
O ×4 at 0.8355 0.2546 0.3480; neighbours 2 P at 1.60 Å, 1 K at 2.75 Å
O ×4 at 0.3542 0.1215 0.4271; neighbours 1 P at 1.49 Å, 1 Mo at 2.06 Å
O ×4 at 0.1557 0.8783 0.5628; neighbours 1 P at 1.51 Å, 1 W at 2.00 Å
Volume 251.3 Å³ per formula unit, formation energy -2.348 eV/atom